## Relaxed crystal structures (calculated, machine-learned potential, ±1.2 kcal/mol per atom)

### Sr2NiPr2CrO8
Space group Amm2 (No. 38), 28 atoms in the conventional cell
Cell: a = 5.385 Å, b = 5.346 Å, c = 12.402 Å
Sr ×2 at 0.5000 0.0000 0.1453; neighbours 9 O at 2.42–2.70 Å
Sr ×2 at 0.0000 0.0000 0.3556; neighbours 9 O at 2.36–2.71 Å
Pr ×2 at 0.0000 0.5000 0.1387; neighbours 9 O at 2.26–2.73 Å
Pr ×2 at 0.5000 0.5000 0.3621; neighbours 9 O at 2.34–2.74 Å
Cr ×2 at 0.5000 0.0000 0.4983; neighbours 6 O at 1.84–2.17 Å
Ni ×2 at 0.0000 0.0000 0.0012; neighbours 6 O at 1.95–2.24 Å
O ×8 at 0.7413 0.2441 0.4995; neighbours 1 Cr at 1.84 Å, 1 Ni at 1.95 Å, 2 Pr at 2.54–2.57 Å, 2 Sr at 2.61 Å
O ×2 at 0.0000 0.5000 0.3208; neighbours 1 Ni at 2.24 Å, 3 Pr at 2.26–2.74 Å, 2 Sr at 2.71 Å
O ×2 at 0.5000 0.0000 0.3407; neighbours 1 Cr at 1.95 Å, 3 Sr at 2.42–2.70 Å, 2 Pr at 2.69 Å
O ×2 at 0.5000 0.5000 0.1733; neighbours 1 Cr at 2.17 Å, 3 Pr at 2.34–2.73 Å, 2 Sr at 2.70 Å
O ×2 at 0.0000 0.0000 0.1656; neighbours 1 Ni at 2.04 Å, 3 Sr at 2.36–2.70 Å, 2 Pr at 2.69 Å
Volume 178.5 Å³ per formula unit, formation energy −939 kcal/mol

### Cr3NiP4
Space group Pm (No. 6), 8 atoms in the conventional cell
Cell: a = 5.306 Å, b = 3.105 Å, c = 5.950 Å, β = 90.13 °
Cr ×1 at 0.0080 0.5000 0.1915; neighbours 6 P at 2.27–2.38 Å, 2 Ni at 2.72–2.75 Å, 4 Cr at 2.79–3.10 Å
Cr ×1 at 0.4920 0.0000 0.7051; neighbours 6 P at 2.32–2.41 Å, 4 Cr at 2.69–3.10 Å, 2 Ni at 2.85 Å
Cr ×1 at 0.9964 0.0000 0.8028; neighbours 6 P at 2.30–2.40 Å, 6 Cr at 2.69–3.10 Å
Ni ×1 at 0.5058 0.5000 0.3033; neighbours 6 P at 2.30–2.43 Å, 4 Cr at 2.72–2.85 Å
P ×1 at 0.6936 0.5000 0.9317; neighbours 5 Cr at 2.27–2.36 Å, 1 Ni at 2.43 Å
P ×1 at 0.1833 0.5000 0.5608; neighbours 1 Ni at 2.30 Å, 5 Cr at 2.34–2.41 Å
P ×1 at 0.3101 0.0000 0.0703; neighbours 4 Cr at 2.30–2.38 Å, 2 Ni at 2.32 Å
P ×1 at 0.8108 0.0000 0.4345; neighbours 4 Cr at 2.34–2.40 Å, 2 Ni at 2.37 Å
Volume 98.0 Å³ per formula unit, formation energy −99 kcal/mol

### NiCr2S4
Space group C2/m (No. 12), 14 atoms in the conventional cell
Cell: a = 12.422 Å, b = 3.420 Å, c = 5.930 Å, β = 117.43 °
Cr ×4 at 0.2620 0.5000 0.7788; neighbours 6 S at 2.34–2.46 Å
Ni ×2 at 0.5000 0.0000 0.5000; neighbours 6 S at 2.37–2.43 Å
S ×4 at 0.1212 0.5000 0.9479; neighbours 3 Cr at 2.34–2.38 Å, 1 Ni at 2.37 Å
S ×4 at 0.1336 0.0000 0.4768; neighbours 3 Cr at 2.41–2.46 Å, 2 Ni at 2.43 Å
Volume 111.8 Å³ per formula unit, formation energy −128 kcal/mol